# Crystal structures (computed, ±5 kJ/mol per atom)

ZrTe3
Space group P2_1/m (No. 11), 8 atoms in the conventional cell
Cell: a = 5.853 Å, b = 3.889 Å, c = 10.098 Å, β = 97.88 °
Zr ×2 at 0.7897 0.7500 0.6672; neighbours 8 Te at 2.93–3.14 Å, 2 Zr at 3.89 Å
Te ×2 at 0.0718 0.2500 0.8343; neighbours 2 Te at 2.81–3.04 Å, 2 Zr at 2.93 Å
Te ×2 at 0.7365 0.2500 0.4453; neighbours 4 Zr at 2.95–3.14 Å
Te ×2 at 0.4075 0.7500 0.1609; neighbours 2 Te at 2.81–3.04 Å, 2 Zr at 2.95 Å
Volume 113.8 Å³ per formula unit, formation energy -319 kJ/mol

Na3Cu4S4
Space group Pbam (No. 55), 22 atoms in the conventional cell
Cell: a = 7.154 Å, b = 14.403 Å, c = 3.726 Å
Na ×4 at 0.4763 0.7360 0.5000; neighbours 6 S at 2.81–3.00 Å
Na ×2 at 0.5000 0.5000 0.0000; neighbours 6 S at 2.86–3.00 Å
Cu ×4 at 0.9184 0.5901 0.0000; neighbours 3 S at 2.25–2.29 Å
Cu ×4 at 0.3307 0.0609 0.5000; neighbours 3 S at 2.29 Å
S ×4 at 0.7868 0.3479 0.0000; neighbours 3 Cu at 2.29 Å, 5 Na at 2.91–3.00 Å
S ×4 at 0.7411 0.5918 0.5000; neighbours 3 Cu at 2.25–2.29 Å, 4 Na at 2.81–3.00 Å
Volume 192.0 Å³ per formula unit, formation energy -807 kJ/mol

Mn5Si2
Space group P4_32_12 (No. 96), 56 atoms in the conventional cell
Cell: a = 8.837 Å, c = 8.614 Å
Mn ×8 at 0.8154 0.4224 0.4201; neighbours 5 Si at 2.36–2.73 Å, 11 Mn at 2.56–3.30 Å
Mn ×8 at 0.7763 0.1719 0.5960; neighbours 5 Si at 2.55–2.89 Å, 11 Mn at 2.60–3.28 Å
Mn ×4 at 0.8618 0.1382 0.2500; neighbours 4 Si at 2.40–2.46 Å, 10 Mn at 2.53–3.09 Å
Mn ×4 at 0.5462 0.4538 0.2500; neighbours 4 Si at 2.52–2.60 Å, 10 Mn at 2.54–2.82 Å
Mn ×8 at 0.5458 0.3700 0.5367; neighbours 9 Mn at 2.29–2.73 Å, 3 Si at 2.30–2.43 Å
Mn ×8 at 0.9907 0.3979 0.6757; neighbours 4 Si at 2.36–2.65 Å, 9 Mn at 2.44–3.14 Å
Si ×8 at 0.7342 0.4683 0.7031; neighbours 11 Mn at 2.36–2.89 Å, 1 Si at 2.66 Å
Si ×8 at 0.8042 0.3844 0.1488; neighbours 10 Mn at 2.30–2.73 Å
Volume 84.1 Å³ per formula unit, formation energy -159 kJ/mol

---

Zr3Te
Space group C2/m (No. 12), 24 atoms in the conventional cell
Cell: a = 9.808 Å, b = 5.655 Å, c = 9.958 Å, β = 94.01 °
Zr ×4 at 0.3386 0.0000 0.0736; neighbours 3 Te at 2.95–3.08 Å, 13 Zr at 3.22–3.77 Å
Zr ×8 at 0.0773 0.2551 0.2630; neighbours 9 Zr at 2.77–3.77 Å, 3 Te at 2.82–3.01 Å
Zr ×4 at 0.3333 0.0000 0.4441; neighbours 10 Zr at 3.29–3.69 Å, 5 Te at 3.29–3.77 Å
Zr ×2 at 0.5000 0.5000 0.0000; neighbours 2 Te at 2.75 Å, 10 Zr at 3.04–3.35 Å
Te ×4 at 0.3130 0.5000 0.1929; neighbours 10 Zr at 2.75–3.77 Å
Te ×2 at 0.5000 0.5000 0.5000; neighbours 10 Zr at 2.91–3.35 Å
Volume 91.8 Å³ per formula unit, formation energy -133 kJ/mol

Ca7MgCo7FeO20
Space group P1 (No. 1), 144 atoms in the conventional cell
Cell: a = 10.467 Å, b = 10.912 Å, c = 16.602 Å, α = 70.92 °, β = 71.80 °, γ = 89.54 °
Ca: neighbours 8 to 9 O at 2.26–3.14 Å
Mg: neighbours 5 to 6 O at 2.01–2.57 Å
Fe: neighbours 4 O at 1.82–1.92 Å
Co: neighbours 4 to 6 O at 1.77–2.21 Å
O: neighbours 0 to 2 Co at 1.77–2.21 Å, 1 to 4 Ca at 2.26–3.14 Å, 0 to 2 Mg at 2.01–2.57 Å, 0 to 2 Fe at 1.82–1.92 Å
Volume 423.3 Å³ per formula unit, formation energy -7428 kJ/mol

K5InPb8
Space group R-3m (No. 166), 42 atoms in the conventional cell
Cell: a = 6.766 Å, c = 37.373 Å
K ×6 at 0.0000 0.0000 0.3180; neighbours 9 Pb at 3.61–3.87 Å, 4 K at 3.65–4.07 Å, 3 In at 3.95 Å
K ×3 at 0.3333 0.6667 0.1667; neighbours 12 Pb at 4.16–4.25 Å, 6 K at 4.39 Å
K ×6 at 0.6667 0.3333 0.1130; neighbours 10 Pb at 3.43–3.95 Å, 4 K at 3.65–4.39 Å
In ×3 at 0.0000 0.0000 0.0000; neighbours 6 Pb at 3.14 Å, 6 K at 3.95 Å
Pb ×18 at 0.5008 0.0015 0.2675; neighbours 5 Pb at 3.05–3.40 Å, 1 In at 3.14 Å, 6 K at 3.61–4.25 Å
Pb ×6 at 0.6667 0.3333 0.2047; neighbours 3 Pb at 3.05 Å, 7 K at 3.43–4.16 Å
Volume 493.8 Å³ per formula unit, formation energy -319 kJ/mol

MgMn6O10F2
Space group P1 (No. 1), 19 atoms in the conventional cell
Cell: a = 5.662 Å, b = 5.794 Å, c = 7.417 Å, α = 105.00 °, β = 99.83 °, γ = 114.23 °
Mg ×1 at 0.6540 0.4995 0.6581; neighbours 2 F at 1.95–2.10 Å, 4 O at 1.99–2.09 Å
Mn ×1 at 0.6810 0.4313 0.1439; neighbours 4 O at 1.88–2.13 Å, 1 F at 2.04 Å
Mn ×1 at 0.3310 0.9800 0.3349; neighbours 6 O at 1.82–2.01 Å, 2 Mn at 2.72–2.81 Å
Mn ×1 at 0.6526 0.0076 0.6656; neighbours 5 O at 1.80–1.98 Å, 1 F at 2.03 Å, 1 Mn at 2.72 Å
Mn ×1 at 0.2985 0.6044 0.9009; neighbours 4 O at 1.95–2.10 Å, 1 F at 2.27 Å
Mn ×1 at 0.0294 0.4339 0.4685; neighbours 5 O at 1.90–2.07 Å
Mn ×1 at 0.0334 0.0557 0.0315; neighbours 4 O at 1.78–1.87 Å, 2 F at 2.07–2.14 Å, 1 Mn at 2.81 Å
O ×1 at 0.0498 0.6338 0.2995; neighbours 3 Mn at 1.88–1.90 Å
O ×1 at 0.3946 0.6504 0.6471; neighbours 3 Mn at 1.92–2.10 Å, 1 Mg at 1.99 Å
O ×1 at 0.5858 0.8751 0.4003; neighbours 2 Mn at 1.82 Å
O ×1 at 0.2585 0.8983 0.0680; neighbours 3 Mn at 1.84–1.95 Å
O ×1 at 0.0813 0.1315 0.2880; neighbours 3 Mn at 1.78–2.07 Å
O ×1 at 0.7571 0.1408 0.9556; neighbours 3 Mn at 1.87–2.13 Å
O ×1 at 0.4014 0.1150 0.6112; neighbours 2 Mn at 1.80–1.90 Å, 1 Mg at 1.99 Å
O ×1 at 0.9287 0.3533 0.6876; neighbours 3 Mn at 1.91–2.05 Å, 1 Mg at 2.06 Å
O ×1 at 0.6429 0.3357 0.3684; neighbours 3 Mn at 1.90–2.01 Å, 1 Mg at 2.09 Å
O ×1 at 0.3179 0.3498 0.0379; neighbours 3 Mn at 1.78–2.02 Å
F ×1 at 0.9274 0.8779 0.7298; neighbours 1 Mg at 1.95 Å, 2 Mn at 2.03–2.07 Å
F ×1 at 0.7246 0.6474 0.9623; neighbours 3 Mn at 2.04–2.27 Å, 1 Mg at 2.10 Å
Volume 203.5 Å³ per formula unit, formation energy -3861 kJ/mol

KP
Space group Fm-3m (No. 225), 8 atoms in the conventional cell
Cell: a = 6.597 Å
K ×4 at 0.0000 0.0000 0.0000; neighbours 6 P at 3.30 Å, 12 K at 4.66 Å
P ×4 at 0.5000 0.5000 0.5000; neighbours 6 K at 3.30 Å
Volume 71.8 Å³ per formula unit, formation energy 111 kJ/mol

GaSe2
Space group P1 (No. 1), 72 atoms in the conventional cell
Cell: a = 13.564 Å, b = 14.725 Å, c = 15.223 Å, α = 61.54 °, β = 76.67 °, γ = 65.77 °
Ga: neighbours 4 Se at 2.30–2.70 Å
Se: neighbours 1 to 3 Ga at 2.30–2.70 Å, 0 to 2 Se at 2.34–2.44 Å
Volume 101.5 Å³ per formula unit, formation energy -123 kJ/mol

MgTi2Si2O8
Space group P1 (No. 1), 13 atoms in the conventional cell
Cell: a = 5.438 Å, b = 5.930 Å, c = 6.002 Å, α = 79.20 °, β = 65.37 °, γ = 62.74 °
Mg ×1 at 0.9105 0.1788 0.2480; neighbours 6 O at 2.02–2.27 Å
Ti ×1 at 0.8167 0.3651 0.7499; neighbours 6 O at 2.07–2.12 Å
Ti ×1 at 0.1820 0.6336 0.2516; neighbours 6 O at 1.99–2.18 Å
Si ×1 at 0.6251 0.7490 0.2505; neighbours 4 O at 1.61–1.66 Å
Si ×1 at 0.3574 0.2842 0.7496; neighbours 4 O at 1.60–1.63 Å
O ×1 at 0.2703 0.9124 0.3269; neighbours 1 Si at 1.61 Å, 1 Mg at 2.05 Å, 1 Ti at 2.09 Å
O ×1 at 0.1868 0.4558 0.5670; neighbours 1 Si at 1.63 Å, 2 Ti at 1.99–2.12 Å
O ×1 at 0.1516 0.1358 0.8840; neighbours 1 Si at 1.60 Å, 1 Mg at 2.02 Å, 1 Ti at 2.09 Å
O ×1 at 0.6597 0.5334 0.0842; neighbours 1 Si at 1.66 Å, 2 Ti at 2.07–2.18 Å, 1 Mg at 2.23 Å
O ×1 at 0.7118 0.1380 0.6114; neighbours 1 Si at 1.60 Å, 1 Mg at 2.02 Å, 1 Ti at 2.09 Å
O ×1 at 0.8023 0.5389 0.4204; neighbours 1 Si at 1.66 Å, 2 Ti at 2.07–2.17 Å, 1 Mg at 2.27 Å
O ×1 at 0.8190 0.9103 0.1700; neighbours 1 Si at 1.61 Å, 1 Mg at 2.05 Å, 1 Ti at 2.09 Å
O ×1 at 0.3569 0.4522 0.9365; neighbours 1 Si at 1.63 Å, 2 Ti at 1.99–2.12 Å
Volume 156.4 Å³ per formula unit, formation energy -3721 kJ/mol

MgNi4S8
Space group F-43m (No. 216), 52 atoms in the conventional cell
Cell: a = 9.672 Å
Mg ×4 at 0.0000 0.5000 0.0000; neighbours 4 S at 2.36 Å
Ni ×16 at 0.1214 0.1214 0.1214; neighbours 6 S at 2.26–2.32 Å
S ×16 at 0.1407 0.8593 0.6407; neighbours 3 Ni at 2.32 Å, 1 Mg at 2.36 Å
S ×16 at 0.3879 0.3879 0.8879; neighbours 3 Ni at 2.26 Å
Volume 226.2 Å³ per formula unit, formation energy -575 kJ/mol

---

# ZrTiM4 (F-43m), M = Cr, Mo and W (±0.05 eV/atom)

ZrTiCr4: a 7.048 Å; volume per formula unit 87.5 Å³; shortest distance from M 2.49 Å; formation energy -0.066 eV/atom. ZrTiMo4: a 7.477 Å; volume per formula unit 104.5 Å³; shortest distance from M 2.64 Å; formation energy -0.040 eV/atom. ZrTiW4: a 7.523 Å; volume per formula unit 106.4 Å³; shortest distance from M 2.66 Å; formation energy -0.005 eV/atom.

---

# Crystal structures (±0.05 eV per atom)

### Na3ZrTiSi2PO12
Space group P1 (No. 1), 120 atoms in the conventional cell
Cell: a = 8.899 Å, b = 8.907 Å, c = 21.868 Å, α = 89.40 °, β = 89.32 °, γ = 60.14 °
Na: neighbours 6 to 8 O at 2.32–3.03 Å
Zr: neighbours 6 O at 1.95–2.22 Å
Ti: neighbours 6 O at 1.80–2.15 Å
Si: neighbours 4 O at 1.61–1.65 Å
P: neighbours 4 O at 1.52–1.55 Å
O: neighbours 0 to 1 P at 1.52–1.55 Å, 0 to 1 Zr at 1.95–2.22 Å, 0 to 3 Na at 2.32–3.03 Å, 0 to 1 Si at 1.61–1.65 Å, 0 to 1 Ti at 1.80–2.15 Å
Volume 250.5 Å³ per formula unit, formation energy -59.81 eV per formula unit

### Ho4CoCd
Space group F-43m (No. 216), 96 atoms in the conventional cell
Cell: a = 13.278 Å
Ho ×24 at 0.0000 0.1879 0.0000
Ho ×24 at 0.4387 0.2500 0.7500
Ho ×16 at 0.5971 0.0971 0.9029
Cd ×16 at 0.1699 0.8301 0.8301
Co ×16 at 0.8903 0.1097 0.3903
Volume 146.3 Å³ per formula unit, formation energy -1.50 eV per formula unit
Same arrangement of atoms: MgPr4Rh, Lu4PtCd, Y4PdCd, MgLa4Ru

### Li5Fe3F14
Space group Pna2_1 (No. 33), 88 atoms in the conventional cell
Cell: a = 11.327 Å, b = 7.114 Å, c = 12.368 Å
Li ×4 at 0.0072 0.5073 0.9962
Li ×4 at 0.1009 0.2939 0.7182
Li ×4 at 0.1082 0.8141 0.7068
Li ×4 at 0.2129 0.3375 0.9955
Li ×4 at 0.2135 0.3337 0.5053
Fe ×4 at 0.0004 0.9996 0.5075
Fe ×4 at 0.1445 0.4944 0.2477
Fe ×4 at 0.1684 0.9888 0.2565
F ×4 at 0.9835 0.4155 0.2350
F ×4 at 0.0650 0.2359 0.5614
F ×4 at 0.0624 0.2375 0.9674
F ×4 at 0.0428 0.0598 0.1581
F ×4 at 0.0667 0.0700 0.3702
F ×4 at 0.1389 0.8587 0.5518
F ×4 at 0.1348 0.8689 0.9676
F ×4 at 0.0836 0.7502 0.2573
F ×4 at 0.1410 0.5105 0.0918
F ×4 at 0.1290 0.4788 0.4030
F ×4 at 0.1939 0.0734 0.7481
F ×4 at 0.2282 0.4292 0.6444
F ×4 at 0.2159 0.4265 0.8560
F ×4 at 0.2228 0.2475 0.2432
Volume 249.2 Å³ per formula unit, formation energy -62.20 eV per formula unit

### Mn3Fe2NbP6O24
Space group P1 (No. 1), 36 atoms in the conventional cell
Cell: a = 8.308 Å, b = 8.415 Å, c = 8.532 Å, α = 118.20 °, β = 91.44 °, γ = 118.68 °
Mn ×1 at 0.1491 0.7152 0.8555
Mn ×1 at 0.3637 0.2902 0.6452
Mn ×1 at 0.6381 0.7089 0.3562
Nb ×1 at 0.8570 0.2880 0.1426
Fe ×1 at 0.9980 0.9900 0.9937
Fe ×1 at 0.5017 0.9971 0.4973
P ×1 at 0.7493 0.5002 0.5472
P ×1 at 0.2572 0.5005 0.4581
P ×1 at 0.5437 0.7891 0.0445
P ×1 at 0.9637 0.2195 0.7505
P ×1 at 0.0406 0.8014 0.2551
P ×1 at 0.4406 0.2022 0.9497
O ×1 at 0.1197 0.1870 0.6880
O ×1 at 0.3138 0.3689 0.4887
O ×1 at 0.0476 0.8390 0.0974
O ×1 at 0.5196 0.5868 0.8903
O ×1 at 0.9781 0.5604 0.1748
O ×1 at 0.2387 0.9430 0.4016
O ×1 at 0.2467 0.0122 0.9228
O ×1 at 0.4428 0.1770 0.7593
O ×1 at 0.1839 0.6071 0.6021
O ×1 at 0.5881 0.3131 0.5544
O ×1 at 0.0967 0.3286 0.2583
O ×1 at 0.3898 0.8263 0.0069
O ×1 at 0.6086 0.1800 0.9989
O ×1 at 0.9131 0.6677 0.7361
O ×1 at 0.4191 0.6790 0.4394
O ×1 at 0.8132 0.3868 0.3810
O ×1 at 0.5579 0.8199 0.2388
O ×1 at 0.7470 0.9817 0.0744
O ×1 at 0.7647 0.0587 0.5993
O ×1 at 0.0176 0.4485 0.8347
O ×1 at 0.4763 0.4101 0.1054
O ×1 at 0.9408 0.1727 0.9118
O ×1 at 0.6875 0.6220 0.5080
O ×1 at 0.8858 0.8212 0.3317
Volume 436.0 Å³ per formula unit, formation energy -84.64 eV per formula unit

---

# Crystal structure (±0.03 eV/atom)

### Na3Zr2Ti2SiP5O24
Space group P1 (No. 1), 111 atoms in the conventional cell
Cell: a = 8.705 Å, b = 8.736 Å, c = 22.002 Å, α = 89.77 °, β = 89.87 °, γ = 60.17 °
Na: neighbours 6 to 8 O at 2.27–2.99 Å
Zr: neighbours 6 O at 2.00–2.16 Å
Ti: neighbours 6 O at 1.78–2.06 Å
Si: neighbours 4 O at 1.59–1.64 Å
P: neighbours 4 O at 1.51–1.55 Å
O: neighbours 0 to 1 P at 1.51–1.55 Å, 0 to 1 Zr at 2.00–2.16 Å, 0 to 1 Ti at 1.78–2.06 Å, 0 to 2 Na at 2.27–2.99 Å, 0 to 1 Si at 1.59–1.64 Å
Volume 483.8 Å³ per formula unit, formation energy -2.952 eV/atom